Relaxed crystal structure (computed, ±0.03 eV/atom)

### YScO3
Space group Pnma (No. 62), 20 atoms in the conventional cell
Cell: a = 5.700 Å, b = 7.869 Å, c = 5.402 Å
Y ×4; neighbours 8 O at 2.22–2.84 Å
Sc ×4; neighbours 6 O at 2.07–2.11 Å
O ×4; neighbours 2 Sc at 2.11 Å, 2 Y at 2.22–2.31 Å
O ×8; neighbours 2 Sc at 2.07–2.09 Å, 3 Y at 2.25–2.84 Å
Volume 60.6 Å³ per formula unit, formation energy -3.979 eV/atom


Relaxed crystal structures (±3 kJ/mol per atom)

### YScO3
Space group P6_3cm (No. 185), 30 atoms in the conventional cell
Cell: a = 6.151 Å, c = 12.134 Å
Y ×4 at 0.6667 0.3333 0.7368; neighbours 7 O at 2.28–2.61 Å
Y ×2 at 0.0000 0.0000 0.7739; neighbours 7 O at 2.28–2.46 Å
Sc ×6 at 0.6664 0.6664 0.0020; neighbours 5 O at 2.03–2.07 Å
O ×6 at 0.6916 0.6916 0.1696; neighbours 1 Sc at 2.04 Å, 3 Y at 2.28 Å
O ×6 at 0.6413 0.6413 0.8352; neighbours 1 Sc at 2.03 Å, 3 Y at 2.31–2.33 Å
O ×4 at 0.6667 0.3333 0.5213; neighbours 3 Sc at 2.06 Å, 1 Y at 2.61 Å
O ×2 at 0.0000 0.0000 0.9766; neighbours 3 Sc at 2.07 Å, 1 Y at 2.46 Å
Volume 66.3 Å³ per formula unit, formation energy -1910 kJ/mol
Same arrangement of atoms: YFeO3, LuMnO3, YGaO3, YInO3

### YScO2
Space group R-3m (No. 166), 12 atoms in the conventional cell
Cell: a = 3.539 Å, c = 18.275 Å
Y ×3 at 0.0000 0.0000 0.5000; neighbours 6 O at 2.29 Å
Sc ×3 at 0.3333 0.6667 0.6667; neighbours 2 O at 2.01 Å
O ×6 at 0.3333 0.6667 0.5565; neighbours 1 Sc at 2.01 Å, 3 Y at 2.29 Å
Volume 66.1 Å³ per formula unit, formation energy -1251 kJ/mol
Same arrangement of atoms: CuYO2